Relaxed crystal structures (computed, ±3 kJ/mol per atom)

CoTeO3
Space group Pnma (No. 62), 20 atoms in the conventional cell
Cell: a = 5.997 Å, b = 7.484 Å, c = 5.292 Å
Co ×4 at 0.0000 0.5000 0.0000; neighbours 6 O at 2.08–2.27 Å
Te ×4 at 0.9888 0.7500 0.5142; neighbours 3 O at 1.90–1.92 Å
O ×4 at 0.9480 0.2500 0.8378; neighbours 1 Te at 1.90 Å, 2 Co at 2.08 Å
O ×8 at 0.6819 0.9357 0.8646; neighbours 1 Te at 1.92 Å, 2 Co at 2.09–2.27 Å
Volume 59.4 Å³ per formula unit, formation energy -584 kJ/mol

Co3TeO6
Space group C2/c (No. 15), 120 atoms in the conventional cell
Cell: a = 14.731 Å, b = 8.804 Å, c = 10.308 Å, β = 94.91 °
Co ×8 at 0.5232 0.3448 0.0390; neighbours 5 O at 1.93–2.19 Å
Co ×8 at 0.3586 0.8535 0.7324; neighbours 6 O at 1.95–2.53 Å
Co ×8 at 0.2966 0.1381 0.5732; neighbours 4 O at 1.92–1.98 Å
Co ×8 at 0.6642 0.7052 0.0543; neighbours 6 O at 1.98–2.34 Å
Co ×4 at 0.5000 0.1876 0.7500; neighbours 6 O at 2.04–2.14 Å
Te ×8 at 0.8384 0.9989 0.6995; neighbours 6 O at 1.91–1.96 Å
Te ×4 at 0.5000 0.0000 0.5000; neighbours 6 O at 1.90–1.94 Å
O ×8 at 0.4292 0.0137 0.8375; neighbours 1 Te at 1.90 Å, 2 Co at 2.01–2.10 Å
O ×8 at 0.2269 0.1630 0.8878; neighbours 1 Te at 1.92 Å, 3 Co at 2.03–2.38 Å
O ×8 at 0.7518 0.9737 0.8315; neighbours 3 Co at 1.92–2.27 Å, 1 Te at 1.96 Å
O ×8 at 0.7615 0.8504 0.6064; neighbours 1 Te at 1.93 Å, 3 Co at 1.97–2.53 Å
O ×8 at 0.4064 0.6548 0.2963; neighbours 1 Te at 1.91 Å, 2 Co at 1.98–2.04 Å
O ×8 at 0.4276 0.8359 0.0621; neighbours 1 Te at 1.94 Å, 3 Co at 1.96–2.14 Å
O ×8 at 0.6021 0.6557 0.6980; neighbours 1 Te at 1.91 Å, 2 Co at 1.93–1.95 Å
O ×8 at 0.4267 0.8398 0.5658; neighbours 1 Te at 1.93 Å, 3 Co at 2.06–2.19 Å
O ×8 at 0.0823 0.9876 0.4392; neighbours 1 Te at 1.93 Å, 3 Co at 2.03–2.34 Å
Volume 111.0 Å³ per formula unit, formation energy -1237 kJ/mol

Co3TeO8
Space group R-3m (No. 166), 36 atoms in the conventional cell
Cell: a = 5.746 Å, c = 13.302 Å
Co ×9 at 0.3333 0.1667 0.6667; neighbours 6 O at 1.88–1.92 Å
Te ×3 at 0.6667 0.3333 0.3333; neighbours 6 O at 1.94 Å
O ×6 at 0.6667 0.3333 0.6006; neighbours 3 Co at 1.88 Å
O ×18 at 0.8315 0.6630 0.9266; neighbours 2 Co at 1.92 Å, 1 Te at 1.94 Å
Volume 126.8 Å³ per formula unit, formation energy -1237 kJ/mol
Same arrangement of atoms: Co3NiO8, Mn3VO8, Mn3SbO8, Co3SbO8

Co4TeO8
Space group C2/m (No. 12), 26 atoms in the conventional cell
Cell: a = 10.004 Å, b = 5.898 Å, c = 6.240 Å, β = 128.15 °
Co ×2 at 0.5000 0.5000 0.5000; neighbours 6 O at 2.01–2.11 Å
Co ×2 at 0.0000 0.5000 0.0000; neighbours 6 O at 1.99–2.20 Å
Co ×4 at 0.2500 0.7500 0.5000; neighbours 6 O at 1.91–1.96 Å
Te ×2 at 0.0000 0.5000 0.5000; neighbours 6 O at 1.93 Å
O ×4 at 0.7548 0.5000 0.2988; neighbours 1 Te at 1.95 Å, 2 Co at 1.96 Å
O ×4 at 0.2482 0.5000 0.3035; neighbours 4 Co at 1.91–2.01 Å
O ×8 at 0.0067 0.2708 0.2851; neighbours 3 Co at 1.92–2.20 Å, 1 Te at 1.93 Å
Volume 144.8 Å³ per formula unit, formation energy -1496 kJ/mol

Relaxed crystal structures (±0.03 eV per atom)

CoTe2O5
Space group Pnma (No. 62), 64 atoms in the conventional cell
Cell: a = 8.894 Å, b = 12.127 Å, c = 8.532 Å
Co ×8 at 0.5124 0.6209 0.5178
Te ×4 at 0.6034 0.7500 0.2003
Te ×8 at 0.6497 0.0131 0.8403
Te ×4 at 0.6708 0.2500 0.1815
O ×8 at 0.5129 0.1315 0.9012
O ×4 at 0.5286 0.2500 0.6282
O ×8 at 0.6209 0.0119 0.6229
O ×4 at 0.6182 0.7500 0.6614
O ×8 at 0.6587 0.1301 0.3207
O ×8 at 0.6872 0.6091 0.3525
Volume 115.0 Å³ per formula unit, formation energy -9.58 eV per formula unit

CoTeO4
Space group Imma (No. 74), 24 atoms in the conventional cell
Cell: a = 5.972 Å, b = 5.998 Å, c = 8.882 Å
Co ×4 at 0.2500 0.2500 0.7500
Te ×4 at 0.5000 0.5000 0.0000
O ×8 at 0.0000 0.4793 0.7106
O ×8 at 0.7807 0.2500 0.5017
Volume 79.5 Å³ per formula unit, formation energy -6.23 eV per formula unit